# Reactions of solids, 0 K (calculated)

3 SrO + 2 YCl3 ⟶ 3 SrCl2 + Y2O3   -621 ± 20 kJ/mol
3 K2O + 2 ScF3 ⟶ 6 KF + Sc2O3   -975 ± 30 kJ/mol
6 AgF + Y2Se3 ⟶ 3 Ag2Se + 2 YF3   -1309 ± 50 kJ/mol
K2O + BaSe ⟶ K2Se + BaO   -111 ± 14 kJ/mol
2 RbBr + BeCl2 ⟶ 2 RbCl + BeBr2   52 ± 5 kJ/mol
3 Ag2Se + 2 LaBr3 ⟶ 6 AgBr + La2Se3   220 ± 50 kJ/mol
4 AlBr3 + 3 HfSe2 ⟶ 2 Al2Se3 + 3 HfBr4   180 ± 70 kJ/mol
2 Nd2Te3 + 3 HfBr4 ⟶ 4 NdBr3 + 3 HfTe2   -438 ± 70 kJ/mol

* * *

# SrXP in P6_3/mmc (No. 194): X = Cu, Ag and Au (±0.05 eV per atom)

SrCuP: a 4.131 Å; c 8.315 Å; X–P distance 2.39 Å; formation energy from the elements −2.84 eV per formula unit. SrAgP: a 4.393 Å; c 8.183 Å; X–P distance 2.54 Å; formation energy from the elements −2.53 eV per formula unit. SrAuP: a 4.310 Å; c 8.373 Å; X–P distance 2.49 Å; formation energy from the elements −2.84 eV per formula unit.

* * *

# Relaxed crystal structure (±0.03 eV/atom)

Sr2P2O7
Space group Pnma (No. 62), 44 atoms in the conventional cell
Cell: a = 8.875 Å, b = 5.360 Å, c = 13.125 Å
Sr ×4 at 0.1252 0.2500 0.5867; neighbours 9 O at 2.38–2.83 Å
Sr ×4 at 0.1714 0.2500 0.2599; neighbours 9 O at 2.54–2.96 Å
P ×4 at 0.7234 0.7500 0.0357; neighbours 4 O at 1.51–1.59 Å
P ×4 at 0.9672 0.7500 0.1829; neighbours 4 O at 1.50–1.61 Å
O ×4 at 0.1350 0.7500 0.1676; neighbours 1 P at 1.50 Å, 3 Sr at 2.38–2.96 Å
O ×4 at 0.7253 0.7500 0.9207; neighbours 1 P at 1.51 Å, 3 Sr at 2.54–2.83 Å
O ×8 at 0.3544 0.0177 0.9232; neighbours 1 P at 1.52 Å, 3 Sr at 2.59–2.71 Å
O ×4 at 0.6048 0.2500 0.5705; neighbours 2 P at 1.59 Å
O ×8 at 0.5844 0.0164 0.7382; neighbours 1 P at 1.52 Å, 3 Sr at 2.60–2.70 Å
Volume 156.1 Å³ per formula unit, formation energy -3.155 eV/atom